Relaxed crystal structures (calculated, from a machine-learned potential, ±3 kJ/mol per atom)

RbAlF4
Space group Pmmn (No. 59), 24 atoms in the conventional cell, origin choice 2
Cell: a = 7.177 Å, b = 7.194 Å, c = 6.223 Å
Rb ×2 at 0.2500 0.7500 0.0372
Rb ×2 at 0.7500 0.7500 0.9810
Al ×4 at 0.5000 0.0000 0.5000
F ×8 at 0.5264 0.0104 0.2204
F ×4 at 0.5397 0.2500 0.5209
F ×4 at 0.2500 0.4595 0.4640
Volume 80.3 Å³ per formula unit, formation energy -2140 kJ/mol

Rb2Tb3AlF16
Space group P6_3/mmc (No. 194), 44 atoms in the conventional cell
Cell: a = 7.512 Å, c = 12.338 Å
Rb ×4 at 0.6667 0.3333 0.9365
Tb ×6 at 0.8289 0.6578 0.2500
Al ×2 at 0.0000 0.0000 0.5000
F ×6 at 0.8198 0.6395 0.7500
F ×12 at 0.1014 0.5507 0.6525
F ×12 at 0.1138 0.8862 0.5814
F ×2 at 0.0000 0.0000 0.2500
Volume 301.5 Å³ per formula unit, formation energy -8131 kJ/mol

Rb2TlAlF6
Space group Fm-3m (No. 225), 40 atoms in the conventional cell
Cell: a = 8.827 Å
Rb ×8 at 0.2500 0.7500 0.7500
Al ×4 at 0.5000 0.5000 0.0000
Tl ×4 at 0.0000 0.0000 0.5000
F ×24 at 0.5000 0.0000 0.7045
Volume 171.9 Å³ per formula unit, formation energy -3053 kJ/mol
Same arrangement of atoms: K2AgVF6

AlSn3F15
Space group P2_1/m (No. 11), 38 atoms in the conventional cell
Cell: a = 5.604 Å, b = 9.955 Å, c = 9.791 Å, β = 104.57 °
Al ×2 at 0.9390 0.7500 0.7353
Sn ×2 at 0.5000 0.5000 0.0000
Sn ×4 at 0.5095 0.5483 0.3369
F ×2 at 0.0879 0.7500 0.9024
F ×2 at 0.4355 0.7500 0.3441
F ×2 at 0.0828 0.7500 0.6105
F ×4 at 0.6650 0.4001 0.8631
F ×4 at 0.6228 0.4167 0.1955
F ×4 at 0.6586 0.4232 0.5052
F ×4 at 0.2325 0.1169 0.9571
F ×4 at 0.2536 0.1082 0.2976
F ×4 at 0.1653 0.1070 0.6373
Volume 264.3 Å³ per formula unit, formation energy -4916 kJ/mol

AlSnF5
Space group Immm (No. 71), 14 atoms in the conventional cell
Cell: a = 3.727 Å, b = 6.765 Å, c = 8.142 Å
Al ×2 at 0.0000 0.5000 0.0000
Sn ×2 at 0.5000 0.0000 0.0000
F ×4 at 0.0000 0.7683 0.0000
F ×4 at 0.0000 0.5000 0.7836
F ×2 at 0.5000 0.5000 0.0000
Volume 102.6 Å³ per formula unit, formation energy -2134 kJ/mol

Sr5Al2F16
Space group Ccce (No. 68), 92 atoms in the conventional cell, origin choice 2
Cell: a = 7.425 Å, b = 12.419 Å, c = 14.021 Å
Sr ×8 at 0.0000 0.2500 0.4667
Sr ×4 at 0.5000 0.2500 0.2500
Sr ×8 at 0.2500 0.5000 0.3778
Al ×8 at 0.2500 0.0000 0.3711
F ×16 at 0.3519 0.0810 0.4623
F ×16 at 0.5494 0.5838 0.3715
F ×16 at 0.3359 0.9159 0.7792
F ×16 at 0.8093 0.1978 0.8962
Volume 323.2 Å³ per formula unit, formation energy -9223 kJ/mol

SrAlF5
Space group I4_1/a (No. 88), 448 atoms in the conventional cell, origin choice 2
Cell: a = 19.791 Å, c = 14.272 Å
Sr ×16 at 0.1359 0.3305 0.6219
Sr ×16 at 0.1344 0.3317 0.1295
Sr ×16 at 0.0933 0.4110 0.8751
Sr ×16 at 0.1593 0.6590 0.1260
Al ×16 at 0.2420 0.3269 0.8761
Al ×16 at 0.2484 0.5018 0.1248
Al ×16 at 0.0734 0.5069 0.1248
Al ×8 at 0.0000 0.2500 0.9794
Al ×8 at 0.0000 0.2500 0.7694
F ×16 at 0.2451 0.2614 0.6264
F ×16 at 0.2418 0.2646 0.1223
F ×16 at 0.9177 0.2827 0.9820
F ×16 at 0.0219 0.3044 0.8745
F ×16 at 0.0235 0.3177 0.6942
F ×16 at 0.0236 0.3172 0.0552
F ×16 at 0.1745 0.3235 0.9621
F ×16 at 0.1749 0.3253 0.7890
F ×16 at 0.2299 0.4105 0.6266
F ×16 at 0.2273 0.4137 0.1234
F ×16 at 0.2236 0.4172 0.8791
F ×16 at 0.0890 0.4422 0.0386
F ×16 at 0.0934 0.4438 0.2102
F ×16 at 0.0904 0.4427 0.7121
F ×16 at 0.2462 0.5017 0.2499
F ×16 at 0.1634 0.5291 0.1204
F ×16 at 0.0685 0.5736 0.2109
F ×16 at 0.0651 0.5732 0.0390
F ×16 at 0.6936 0.6558 0.2090
F ×16 at 0.0826 0.7180 0.2335
Volume 87.3 Å³ per formula unit, formation energy -2765 kJ/mol
Same arrangement of atoms: EuAlF5

AlTi3F15
Space group P2_1/m (No. 11), 38 atoms in the conventional cell
Cell: a = 6.154 Å, b = 9.559 Å, c = 9.189 Å, β = 102.37 °
Ti ×2 at 0.0000 0.5000 0.0000
Ti ×4 at 0.9665 0.5551 0.3312
Al ×2 at 0.4336 0.7500 0.7214
F ×2 at 0.5860 0.7500 0.8907
F ×2 at 0.8629 0.7500 0.3311
F ×2 at 0.5526 0.7500 0.5790
F ×4 at 0.1580 0.3947 0.8754
F ×4 at 0.0828 0.4177 0.1973
F ×4 at 0.1117 0.4132 0.4792
F ×4 at 0.7695 0.1137 0.9530
F ×4 at 0.7306 0.0989 0.2997
F ×4 at 0.7709 0.1221 0.6425
Volume 264.0 Å³ per formula unit, formation energy -6186 kJ/mol